Relaxed crystal structures (computed, from a machine-learned potential, ±5 kJ/mol per atom)

### K2PtH6
Space group Fm-3m (No. 225), 36 atoms in the conventional cell
Cell: a = 8.031 Å
K ×8 at 0.7500 0.7500 0.2500
H ×24 at 0.0000 0.0000 0.2963
Pt ×4 at 0.0000 0.0000 0.5000
Volume 129.5 Å³ per formula unit, formation energy -346 kJ/mol

### K3PtH5
Space group P4/mbm (No. 127), 18 atoms in the conventional cell
Cell: a = 7.290 Å, c = 5.678 Å
K ×2 at 0.0000 0.0000 0.0000
K ×4 at 0.6842 0.1842 0.5000
H ×2 at 0.0000 0.0000 0.5000
H ×8 at 0.1139 0.6139 0.7978
Pt ×2 at 0.0000 0.5000 0.0000
Volume 150.9 Å³ per formula unit, formation energy -316 kJ/mol

### K2ReH9
Space group P-62m (No. 189), 36 atoms in the conventional cell
Cell: a = 9.406 Å, c = 5.434 Å
K ×3 at 0.0000 0.2629 0.0000
K ×3 at 0.0000 0.5926 0.5000
Re ×2 at 0.6667 0.3333 0.0000
Re ×1 at 0.0000 0.0000 0.5000
H ×12 at 0.7784 0.3093 0.2248
H ×3 at 0.1778 0.0000 0.5000
H ×6 at 0.8715 0.0000 0.7179
H ×6 at 0.1416 0.6334 0.0000
Volume 138.8 Å³ per formula unit, formation energy -278 kJ/mol

### KHS
Space group P2_1/m (No. 11), 6 atoms in the conventional cell
Cell: a = 4.315 Å, b = 4.866 Å, c = 6.516 Å, β = 100.89 °
K ×2 at 0.7355 0.2500 0.2622
H ×2 at 0.0296 0.2500 0.8955
S ×2 at 0.7563 0.2500 0.7571
Volume 67.2 Å³ per formula unit, formation energy -267 kJ/mol

### KSiH3
Space group Pnma (No. 62), 20 atoms in the conventional cell
Cell: a = 8.665 Å, b = 5.312 Å, c = 6.755 Å
K ×4 at 0.6861 0.2500 0.3464
Si ×4 at 0.5495 0.2500 0.8462
H ×8 at 0.4180 0.9603 0.3047
H ×4 at 0.8759 0.2500 0.6929
Volume 77.7 Å³ per formula unit, formation energy -81 kJ/mol

### K2TcH9
Space group P-62m (No. 189), 36 atoms in the conventional cell
Cell: a = 9.392 Å, c = 5.451 Å
K ×3 at 0.2626 0.0000 0.5000
K ×3 at 0.5918 0.0000 0.0000
Tc ×1 at 0.0000 0.0000 0.0000
Tc ×2 at 0.3333 0.6667 0.5000
H ×6 at 0.8721 0.0000 0.2140
H ×3 at 0.1760 0.0000 0.0000
H ×12 at 0.2236 0.5313 0.2784
H ×6 at 0.3684 0.5111 0.5000
Volume 138.8 Å³ per formula unit, formation energy -230 kJ/mol